Relaxed crystal structure (computed, ±0.03 eV/atom)

Ba3In2WO9
Space group P-3m1 (No. 164), 15 atoms in the conventional cell
Cell: a = 5.850 Å, c = 7.170 Å
Ba ×1 at 0.0000 0.0000 0.5000; neighbours 12 O at 2.92–2.95 Å
Ba ×2 at 0.6667 0.3333 0.8138; neighbours 12 O at 2.81–3.02 Å
In ×2 at 0.6667 0.3333 0.3330; neighbours 6 O at 2.07–2.21 Å
W ×1 at 0.0000 0.0000 0.0000; neighbours 6 O at 1.92 Å
O ×6 at 0.6881 0.8440 0.8475; neighbours 1 W at 1.92 Å, 1 In at 2.21 Å, 4 Ba at 2.94–3.02 Å
O ×3 at 0.0000 0.5000 0.5000; neighbours 2 In at 2.07 Å, 4 Ba at 2.81–2.92 Å
Volume 212.5 Å³ per formula unit, formation energy -2.657 eV/atom
Same arrangement of atoms: Ba3MnTa2O9, Ba3In2UO9, Ba3Lu2MoO9, Sr3ZnTa2O9